# Crystal structures (computed, ±3 kJ/mol per atom)

### KInW2O8
Space group P-3m1 (No. 164), 12 atoms in the conventional cell
Cell: a = 5.832 Å, c = 7.108 Å
K ×1 at 0.0000 0.0000 0.5000; neighbours 12 O at 2.81–3.37 Å
In ×1 at 0.0000 0.0000 0.0000; neighbours 6 O at 2.12 Å
W ×2 at 0.3333 0.6667 0.2613; neighbours 4 O at 1.74–1.79 Å
O ×6 at 0.3309 0.1655 0.8175; neighbours 1 W at 1.79 Å, 1 In at 2.12 Å, 1 K at 2.81 Å
O ×2 at 0.3333 0.6667 0.5056; neighbours 1 W at 1.74 Å, 3 K at 3.37 Å
Volume 209.4 Å³ per formula unit, formation energy -2521 kJ/mol
Same arrangement of atoms: RbInW2O8, KFeMo2O8, RbLuW2O8, KScMo2O8

---

### ZnAl2Se4
Space group Pm (No. 6), 7 atoms in the conventional cell
Cell: a = 6.378 Å, b = 3.812 Å, c = 6.807 Å, β = 90.36 °
Al ×1 at 0.5209 0.5000 0.8286; neighbours 4 Se at 2.31–2.46 Å
Al ×1 at 0.9726 0.5000 0.1491; neighbours 4 Se at 2.29–2.50 Å
Zn ×1 at 0.5110 0.0000 0.3481; neighbours 4 Se at 2.44–2.48 Å
Se ×1 at 0.8929 0.0000 0.3522; neighbours 2 Al at 2.41 Å, 1 Zn at 2.44 Å
Se ×1 at 0.8822 0.5000 0.8227; neighbours 2 Al at 2.29 Å
Se ×1 at 0.3645 0.5000 0.1584; neighbours 2 Al at 2.46–2.50 Å, 2 Zn at 2.48 Å
Se ×1 at 0.3560 0.0000 0.6743; neighbours 2 Al at 2.41 Å, 1 Zn at 2.44 Å
Volume 165.5 Å³ per formula unit, formation energy -673 kJ/mol

---

### Li4SnV5O12
Space group P1 (No. 1), 22 atoms in the conventional cell
Cell: a = 5.081 Å, b = 5.117 Å, c = 9.958 Å, α = 81.50 °, β = 83.71 °, γ = 60.36 °
Li ×1 at 0.8474 0.3369 0.7428; neighbours 5 O at 2.04–2.20 Å
Li ×1 at 0.5790 0.7699 0.2621; neighbours 6 O at 2.09–2.26 Å
Li ×1 at 0.5054 0.0217 0.7358; neighbours 5 O at 1.99–2.20 Å
Li ×1 at 0.2436 0.4291 0.2534; neighbours 6 O at 2.10–2.20 Å
V ×1 at 0.8900 0.7135 0.4993; neighbours 6 O at 1.95–2.04 Å
V ×1 at 0.5967 0.8356 0.9964; neighbours 6 O at 1.95–2.04 Å
V ×1 at 0.2614 0.5123 0.9802; neighbours 6 O at 1.96–2.09 Å
V ×1 at 0.2178 0.0426 0.4992; neighbours 6 O at 1.96–2.04 Å
V ×1 at 0.5548 0.3789 0.4970; neighbours 6 O at 1.95–2.04 Å
Sn ×1 at 0.9234 0.1633 0.0279; neighbours 6 O at 2.01–2.12 Å
O ×1 at 0.9164 0.7848 0.1123; neighbours 2 V at 1.99–2.09 Å, 1 Sn at 2.01 Å, 2 Li at 2.17–2.19 Å
O ×1 at 0.6197 0.1935 0.8889; neighbours 2 V at 1.98–2.03 Å, 2 Li at 2.04–2.13 Å, 1 Sn at 2.12 Å
O ×1 at 0.8968 0.4170 0.3912; neighbours 3 V at 1.97–2.04 Å, 2 Li at 2.10–2.13 Å
O ×1 at 0.5574 0.6846 0.6061; neighbours 3 V at 1.95–2.04 Å, 2 Li at 2.08–2.20 Å
O ×1 at 0.8666 0.0304 0.6039; neighbours 3 V at 1.96–2.00 Å, 2 Li at 2.15–2.20 Å
O ×1 at 0.5510 0.4951 0.1126; neighbours 1 Sn at 2.02 Å, 2 V at 2.04 Å, 2 Li at 2.10–2.25 Å
O ×1 at 0.2672 0.8820 0.8941; neighbours 2 V at 1.95–1.97 Å, 1 Sn at 2.11 Å, 1 Li at 2.14 Å
O ×1 at 0.2402 0.7279 0.3924; neighbours 3 V at 1.95–2.01 Å, 2 Li at 2.12–2.20 Å
O ×1 at 0.5518 0.0701 0.3917; neighbours 3 V at 1.96–2.04 Å, 2 Li at 2.09–2.15 Å
O ×1 at 0.2121 0.3402 0.6059; neighbours 3 V at 1.97–2.04 Å, 2 Li at 1.99–2.18 Å
O ×1 at 0.2765 0.1495 0.1109; neighbours 2 V at 2.02–2.08 Å, 1 Sn at 2.02 Å, 2 Li at 2.10–2.26 Å
O ×1 at 0.9248 0.5212 0.8960; neighbours 2 V at 1.96 Å, 1 Li at 2.07 Å, 1 Sn at 2.09 Å
Volume 222.3 Å³ per formula unit, formation energy -5023 kJ/mol

---

### Cs2GdCl5
Space group Pnma (No. 62), 32 atoms in the conventional cell
Cell: a = 9.418 Å, b = 7.435 Å, c = 15.123 Å
Cs ×4 at 0.6727 0.2500 0.4145; neighbours 10 Cl at 3.49–3.82 Å
Cs ×4 at 0.9697 0.2500 0.7090; neighbours 10 Cl at 3.39–3.72 Å
Gd ×4 at 0.6866 0.2500 0.0667; neighbours 6 Cl at 2.59–2.75 Å
Cl ×4 at 0.5182 0.2500 0.2044; neighbours 1 Gd at 2.62 Å, 4 Cs at 3.49–3.72 Å
Cl ×8 at 0.8463 0.9876 0.1189; neighbours 1 Gd at 2.59 Å, 4 Cs at 3.57–3.72 Å
Cl ×4 at 0.7907 0.2500 0.9037; neighbours 1 Gd at 2.65 Å, 4 Cs at 3.39–3.74 Å
Cl ×4 at 0.5000 0.5000 0.0000; neighbours 2 Gd at 2.75 Å, 4 Cs at 3.68–3.82 Å
Volume 264.7 Å³ per formula unit, formation energy -1953 kJ/mol

---

### Cu2SiS3
Space group P31m (No. 157), 12 atoms in the conventional cell
Cell: a = 6.325 Å, c = 6.113 Å
Cu ×3 at 0.6675 0.6675 0.3795; neighbours 4 S at 2.21–2.29 Å
Cu ×1 at 0.0000 0.0000 0.8558; neighbours 4 S at 2.23–2.47 Å
Si ×2 at 0.6667 0.3333 0.8534; neighbours 4 S at 2.03–2.22 Å
S ×3 at 0.6366 0.6366 0.0055; neighbours 2 Si at 2.22 Å, 2 Cu at 2.29–2.47 Å
S ×2 at 0.3333 0.6667 0.5207; neighbours 1 Si at 2.03 Å, 3 Cu at 2.28 Å
S ×1 at 0.0000 0.0000 0.4910; neighbours 4 Cu at 2.21–2.23 Å
Volume 105.9 Å³ per formula unit, formation energy -268 kJ/mol

---

### Hf
Space group Fm-3m (No. 225), 4 atoms in the conventional cell
Cell: a = 4.475 Å
Hf ×4 at 0.0000 0.0000 0.0000; neighbours 12 Hf at 3.16 Å
Volume 22.4 Å³ per formula unit, formation energy 7 kJ/mol
Same arrangement of atoms: Zr, In, Ni, Pm